## Bond lengths by coordination number (calculated, from a machine-learned potential)

bond  neighbours  average length, median (Å)  average length, middle 80% (Å)  crystals  example
Tb–O  4           2.30                        2.16–2.31                       5         Tb2BiO2
Tb–O  5           2.18                        2.06–2.36                       4         Rb2TbO3
Tb–O  6           2.20                        2.11–2.29                       259       BaTbEuVO6
Tb–O  7           2.34                        2.30–2.39                       53        Tb3RuO7
Tb–O  8           2.38                        2.32–2.42                       135       BaTbMn2O5
Tb–O  9           2.43                        2.42–2.47                       13        NaTbH2S2O9
Tb–O  12          2.57                        2.48–2.71                       8         Cu3TbFe4O12


## Lowest-energy products of mixtures of solids, 0 K

Tb2O3 + Ho2O3: no products of lower energy found
Dy2S3 + Os: no products of lower energy found
Yb2O3 + Re: no products of lower energy found


Tb2O3 + Ce: no products of lower energy found
PdS2 + Tl2S ⟶ PdS + 2 TlS   -10 ± 13 kJ/mol
UF6 + Au: no products of lower energy found
3 K2O + 2 Ac ⟶ 6 K + Ac2O3   -715 ± 20 kJ/mol
YCl3 + 3 Na ⟶ Y + 3 NaCl   -220 ± 13 kJ/mol
Y2Se3 + 3 Sr ⟶ 2 Y + 3 SrSe   -319 ± 30 kJ/mol
WS2 + 2 Eu ⟶ W + 2 EuS   -697 ± 16 kJ/mol
BaBr2 + Ho: no products of lower energy found
Hg2F2 + VF5 ⟶ 2 HgF2 + VF3   -118 ± 7 kJ/mol
ScBr3 + CeBr3: no products of lower energy found


Tb2O3 + 2 Dy -> 2 Tb + Dy2O3   -12 ± 13 kJ/mol
GaCl3 + RhCl3: no products of lower energy found
3 Nb2O5 + 10 Ce -> 6 Nb + 5 Ce2O3   -3293 ± 60 kJ/mol
FeBr2 + PmBr3: no products of lower energy found
NdN + EuN: no products of lower energy found
3 PbSe + 2 Tb -> 3 Pb + Tb2Se3   -751 ± 30 kJ/mol


Tb2O3 + Nb: no products of lower energy found
CsBr + AgBr → CsAgBr2   −1 ± 0.7 kcal/mol


Tb2O3 + Pm: no products of lower energy found

2 WO3 + Co → WO2 + CoWO4
Formation energies (eV): WO3 -8.82; Co 0.00; WO2 -6.15; CoWO4 -11.84.
ΔE = 1×(-6.15) + 1×(-11.84) − 2×(-8.82) − 1×(0.00) = -0.35 ± 0.18 eV

NaI + HfI4: no products of lower energy found